XRu4P12 in Im-3 (No. 204): X = La, Ce, Pr, Nd, Eu and Tb (computed, ±5 kJ/mol per atom)

compound	a (Å)	volume per formula unit (Å³)	energy of formation (kJ/mol)
LaRu4P12	8.042	260.0	−1207
CeRu4P12	8.026	258.5	−1224
PrRu4P12	8.025	258.4	−1194
NdRu4P12	8.023	258.2	−1183
EuRu4P12	8.034	259.2	−1093
TbRu4P12	8.008	256.8	−1137


Crystal structures of RuP4 (±0.8 kcal/mol)

1) P2_1/c, 76.1 Å³ per formula unit, relative energy 1.1 kcal/mol
   P: 2 P at 2.17 Å, 2 Ru at 2.36 Å
   P: 3 P at 2.17–2.29 Å, 1 Ru at 2.41 Å
   Ru: 6 P at 2.36–2.41 Å

2) P-1, 76.7 Å³ per formula unit, relative energy 0.0 kcal/mol
   P: 3 P at 2.18–2.29 Å, 1 Ru at 2.37 Å
   P: 2 P at 2.20 Å, 2 Ru at 2.37–2.40 Å
   P: 2 P at 2.15–2.19 Å, 2 Ru at 2.31–2.36 Å
   P: 3 P at 2.19–2.28 Å, 1 Ru at 2.33 Å
   P: 2 P at 2.18–2.23 Å, 2 Ru at 2.36–2.40 Å
   P: 3 P at 2.15–2.28 Å, 1 Ru at 2.35 Å
   Ru: 6 P at 2.35–2.37 Å
   Ru: 6 P at 2.31–2.40 Å, 1 Ru at 3.63 Å


R5Ru19P12 in P-62m (No. 189): R = La, Ce, Dy and Ho (±0.05 eV/atom)

| compound | a (Å) | c (Å) | R–P distance (Å) | formation energy (eV/atom) |
| --- | --- | --- | --- | --- |
| La5Ru19P12 | 12.599 | 3.997 | 3.01 | -0.827 |
| Ce5Ru19P12 | 12.507 | 3.946 | 2.97 | -0.905 |
| Dy5Ru19P12 | 12.426 | 3.935 | 2.95 | -0.870 |
| Ho5Ru19P12 | 12.415 | 3.930 | 2.95 | -0.868 |


Crystal structures of Ba6MgPr2Ru4O18 (±5 kcal/mol)

1) C2/m, 459.8 Å³ per formula unit, energy above the lowest 0.0 kcal/mol
   Ba: 9 to 12 O at 2.55–3.31 Å
   Pr: 6 O at 2.25–2.43 Å
   Mg: 4 O at 2.00 Å
   Ru: 6 O at 1.94–2.05 Å, 1 Ru at 2.50 Å
   O: 1 to 2 Ru at 1.94–2.05 Å, 0 to 1 Pr at 2.25–2.43 Å, 3 to 4 Ba at 2.55–3.31 Å, 0 to 1 Mg at 2.00 Å

2) P-6m2, 460.7 Å³ per formula unit, energy above the lowest 1.9 kcal/mol
   Ba: 12 O at 2.66–3.57 Å
   Pr: 6 O at 2.28–2.30 Å
   Mg: 3 O at 1.84 Å
   Ru: 6 O at 1.92–2.09 Å, 1 Ru at 2.44–2.74 Å
   O: 1 to 2 Ru at 1.92–2.09 Å, 0 to 1 Pr at 2.28–2.30 Å, 4 Ba at 2.66–3.57 Å, 0 to 1 Mg at 1.84 Å


SrPrRRuO6 in Pc (No. 7): R = Fe, Co, Ni and Zn (±3 kJ/mol per atom)

| compound | a (Å) | b (Å) | c (Å) | β (°) | volume per formula unit (Å³) | R–O distance (Å) | energy of formation (kJ/mol) |
| --- | --- | --- | --- | --- | --- | --- | --- |
| SrPrFeRuO6 | 5.501 | 5.546 | 9.531 | 125.2 | 118.8 | 1.99 | -2320 |
| SrPrCoRuO6 | 5.503 | 5.595 | 9.537 | 125.3 | 119.9 | 2.03 | -2201 |
| SrPrNiRuO6 | 5.488 | 5.559 | 9.514 | 125.3 | 118.5 | 2.03 | -2196 |
| SrPrZnRuO6 | 5.516 | 5.624 | 9.555 | 125.2 | 121.0 | 2.06 | -2285 |


Crystal structures of Ba2MgPrRuO6 (±1.7 kcal/mol)

A) Immm, 167.3 Å³ per formula unit, energy above the lowest 65.8 kcal/mol; a = 5.951 Å, b = 6.085 Å, c = 9.243 Å
   Ba: 12 O at 2.85–3.50 Å
   Pr: 6 O at 2.23–2.48 Å
   Mg: 4 O at 2.01 Å
   Ru: 6 O at 2.03–2.14 Å
   O: 0 to 1 Mg at 2.01 Å, 1 Ru at 2.03–2.14 Å, 1 Pr at 2.23–2.48 Å, 4 Ba at 2.85–3.50 Å
B) P1, 168.0 Å³ per formula unit, energy above the lowest 42.0 kcal/mol; a = 5.822 Å, b = 5.948 Å, c = 6.164 Å, α = 67.3 °, β = 67.7 °, γ = 61.5 °
   Ba: 9 to 10 O at 2.47–3.53 Å
   Pr: 6 O at 2.20–2.56 Å
   Mg: 4 O at 1.90–2.01 Å
   Ru: 6 O at 1.95–2.50 Å
   O: 0 to 1 Mg at 1.90–2.01 Å, 1 Ru at 1.95–2.50 Å, 1 Pr at 2.20–2.56 Å, 2 to 4 Ba at 2.47–3.53 Å
C) P1, 163.9 Å³ per formula unit, energy above the lowest 0.0 kcal/mol; a = 5.820 Å, b = 5.833 Å, c = 6.468 Å, α = 63.8 °, β = 63.4 °, γ = 60.5 °
   Ba: 9 O at 2.63–3.26 Å
   Pr: 6 O at 2.30–2.33 Å
   Mg: 6 O at 2.15–2.25 Å
   Ru: 6 O at 2.01–2.19 Å
   O: 1 Ru at 2.01–2.19 Å, 1 Mg at 2.15–2.25 Å, 1 Pr at 2.30–2.33 Å, 3 Ba at 2.63–3.26 Å